Crystal structures (computed, ±0.7 kcal/mol per atom)

### MgCo5FeO12
Space group P1 (No. 1), 19 atoms in the conventional cell
Cell: a = 4.833 Å, b = 4.833 Å, c = 9.323 Å, α = 85.04 °, β = 80.10 °, γ = 60.00 °
Mg ×1 at 0.2531 0.3243 0.2544; neighbours 6 O at 2.09–2.13 Å
Fe ×1 at 0.0087 0.9913 0.9856; neighbours 6 O at 1.83–1.92 Å
Co ×1 at 0.8313 0.3241 0.5163; neighbours 6 O at 1.84–1.94 Å
Co ×1 at 0.3457 0.3246 0.9747; neighbours 6 O at 1.87–1.90 Å
Co ×1 at 0.6737 0.6579 0.9909; neighbours 6 O at 1.87–1.91 Å
Co ×1 at 0.1664 0.6593 0.5163; neighbours 6 O at 1.84–1.94 Å
Co ×1 at 0.5017 0.9888 0.5163; neighbours 6 O at 1.84–1.94 Å
O ×1 at 0.7226 0.3224 0.8835; neighbours 1 Fe at 1.83 Å, 2 Co at 1.87 Å
O ×1 at 0.9875 0.3218 0.0952; neighbours 2 Co at 1.90 Å, 1 Fe at 1.92 Å, 1 Mg at 2.13 Å
O ×1 at 0.4674 0.6570 0.6143; neighbours 3 Co at 1.84 Å
O ×1 at 0.1340 0.3240 0.6151; neighbours 3 Co at 1.86 Å
O ×1 at 0.8797 0.6477 0.4052; neighbours 3 Co at 1.89–1.94 Å, 1 Mg at 2.09 Å
O ×1 at 0.2033 0.0006 0.4052; neighbours 3 Co at 1.89–1.94 Å, 1 Mg at 2.09 Å
O ×1 at 0.5268 0.3242 0.4053; neighbours 3 Co at 1.89–1.94 Å, 1 Mg at 2.09 Å
O ×1 at 0.0314 0.6715 0.8835; neighbours 1 Fe at 1.83 Å, 2 Co at 1.87 Å
O ×1 at 0.3736 0.9803 0.8835; neighbours 1 Fe at 1.83 Å, 2 Co at 1.87 Å
O ×1 at 0.3031 0.6454 0.0952; neighbours 2 Co at 1.90 Å, 1 Fe at 1.92 Å, 1 Mg at 2.13 Å
O ×1 at 0.6268 0.0062 0.0952; neighbours 2 Co at 1.90 Å, 1 Fe at 1.92 Å, 1 Mg at 2.13 Å
O ×1 at 0.8005 0.9908 0.6142; neighbours 3 Co at 1.84 Å
Volume 185.8 Å³ per formula unit, formation energy -569 kcal/mol

---

### MgCo2FeO6
Space group Cm (No. 8), 20 atoms in the conventional cell
Cell: a = 13.923 Å, b = 2.857 Å, c = 5.358 Å, β = 108.52 °
Mg ×2 at 0.0995 0.5000 0.6782; neighbours 6 O at 2.03–2.17 Å
Fe ×2 at 0.1754 0.5000 0.2689; neighbours 6 O at 1.88–2.08 Å
Co ×2 at 0.4906 0.5000 0.0162; neighbours 6 O at 1.86–1.97 Å
Co ×2 at 0.3288 0.0000 0.6708; neighbours 6 O at 1.85–1.94 Å
O ×2 at 0.0246 0.5000 0.2599; neighbours 2 Co at 1.89 Å, 1 Fe at 2.08 Å, 1 Mg at 2.15 Å
O ×2 at 0.1822 0.0000 0.5552; neighbours 1 Co at 1.94 Å, 2 Mg at 2.07 Å, 2 Fe at 2.08 Å
O ×2 at 0.3502 0.5000 0.9123; neighbours 3 Co at 1.86–1.89 Å
O ×2 at 0.1300 0.0000 0.9981; neighbours 1 Co at 1.97 Å, 2 Fe at 1.99 Å, 2 Mg at 2.17 Å
O ×2 at 0.3167 0.5000 0.4313; neighbours 1 Fe at 1.88 Å, 2 Co at 1.89 Å
O ×2 at 0.4692 0.0000 0.7716; neighbours 3 Co at 1.85–1.90 Å, 1 Mg at 2.03 Å
Volume 101.1 Å³ per formula unit, formation energy -356 kcal/mol

Crystal structures (±0.03 eV per atom)

MgCo5Fe3O16
Space group Cm (No. 8), 50 atoms in the conventional cell
Cell: a = 9.680 Å, b = 5.611 Å, c = 8.603 Å, β = 90.40 °
Mg ×2 at 0.8218 0.5000 0.6121; neighbours 4 O at 1.88–1.92 Å
Fe ×2 at 0.3233 0.5000 0.7938; neighbours 6 O at 1.82–1.93 Å
Fe ×4 at 0.9058 0.2457 0.2778; neighbours 6 O at 1.84–1.90 Å
Co ×4 at 0.0735 0.2505 0.7900; neighbours 6 O at 1.83–1.90 Å
Co ×2 at 0.1522 0.5000 0.5055; neighbours 6 O at 1.89 Å
Co ×2 at 0.6550 0.5000 0.2798; neighbours 6 O at 1.88–1.90 Å
Co ×2 at 0.8179 0.5000 0.0105; neighbours 6 O at 1.86–1.91 Å
O ×4 at 0.0674 0.2495 0.3921; neighbours 1 Fe at 1.84 Å, 2 Co at 1.89 Å
O ×2 at 0.0119 0.5000 0.6589; neighbours 1 Mg at 1.88 Å, 3 Co at 1.89 Å
O ×2 at 0.1599 0.5000 0.8995; neighbours 1 Fe at 1.83 Å, 2 Co at 1.88 Å
O ×2 at 0.9860 0.0000 0.6792; neighbours 1 Fe at 1.86 Å, 2 Co at 1.90 Å
O ×2 at 0.9874 0.0000 0.1681; neighbours 2 Fe at 1.85 Å, 1 Co at 1.88 Å
O ×4 at 0.2268 0.2853 0.6559; neighbours 1 Mg at 1.89 Å, 2 Co at 1.90 Å, 1 Fe at 1.93 Å
O ×2 at 0.6540 0.5000 0.8933; neighbours 3 Co at 1.83–1.87 Å
O ×2 at 0.3198 0.5000 0.3904; neighbours 2 Fe at 1.88 Å, 1 Co at 1.91 Å
O ×4 at 0.7485 0.2805 0.1521; neighbours 2 Co at 1.86–1.89 Å, 1 Fe at 1.87 Å
O ×2 at 0.8236 0.5000 0.3893; neighbours 1 Co at 1.88 Å, 2 Fe at 1.90 Å, 1 Mg at 1.92 Å
O ×4 at 0.9035 0.2510 0.8935; neighbours 1 Fe at 1.82 Å, 2 Co at 1.88–1.91 Å
O ×2 at 0.9669 0.5000 0.1498; neighbours 1 Co at 1.87 Å, 2 Fe at 1.90 Å
Volume 233.6 Å³ per formula unit, formation energy -32.31 eV per formula unit

MgCo2Fe4O12
Space group Amm2 (No. 38), 38 atoms in the conventional cell
Cell: a = 8.302 Å, b = 6.093 Å, c = 7.881 Å
Mg ×2 at 0.0000 0.5000 0.6944; neighbours 4 O at 1.90–1.96 Å
Fe ×4 at 0.1828 0.5000 0.4073; neighbours 5 O at 1.85–2.03 Å
Fe ×4 at 0.3358 0.5000 0.0030; neighbours 6 O at 1.80–1.91 Å
Co ×2 at 0.5000 0.5000 0.5919; neighbours 5 O at 1.90 Å
Co ×2 at 0.0000 0.5000 0.0177; neighbours 6 O at 1.88 Å
O ×8 at 0.3370 0.1935 0.0091; neighbours 2 Fe at 1.87–1.92 Å, 1 Co at 1.91 Å
O ×4 at 0.0000 0.1912 0.9948; neighbours 1 Co at 1.89 Å, 1 Mg at 1.96 Å, 2 Fe at 2.03 Å
O ×2 at 0.5000 0.5000 0.1514; neighbours 2 Fe at 1.80 Å
O ×4 at 0.1727 0.5000 0.1726; neighbours 2 Fe at 1.85–1.90 Å, 1 Co at 1.88 Å
O ×4 at 0.1680 0.5000 0.8573; neighbours 1 Fe at 1.81 Å, 1 Co at 1.88 Å, 1 Mg at 1.90 Å
O ×2 at 0.5000 0.5000 0.8326; neighbours 1 Co at 1.90 Å, 2 Fe at 1.91 Å
Volume 199.3 Å³ per formula unit, formation energy -25.26 eV per formula unit

MgCo2FeO6
Space group Cm (No. 8), 20 atoms in the conventional cell
Cell: a = 12.415 Å, b = 2.846 Å, c = 5.628 Å, β = 103.01 °
Mg ×2 at 0.9957 0.0000 0.4919; neighbours 6 O at 2.02–2.12 Å
Fe ×2 at 0.8165 0.5000 0.7029; neighbours 6 O at 1.88–2.16 Å
Co ×2 at 0.5059 0.5000 0.9924; neighbours 6 O at 1.88–1.93 Å
Co ×2 at 0.6727 0.0000 0.3128; neighbours 6 O at 1.87–1.92 Å
O ×2 at 0.9945 0.5000 0.7575; neighbours 2 Co at 1.93 Å, 2 Mg at 2.07 Å, 1 Fe at 2.16 Å
O ×2 at 0.8269 0.0000 0.4598; neighbours 1 Co at 1.91 Å, 2 Fe at 2.00 Å, 1 Mg at 2.06 Å
O ×2 at 0.6608 0.5000 0.0928; neighbours 3 Co at 1.87 Å
O ×2 at 0.8488 0.0000 0.9266; neighbours 2 Fe at 1.88 Å, 1 Co at 1.90 Å
O ×2 at 0.6621 0.5000 0.5363; neighbours 2 Co at 1.92 Å, 1 Fe at 1.93 Å, 1 Mg at 2.02 Å
O ×2 at 0.5158 0.0000 0.2269; neighbours 3 Co at 1.90–1.93 Å, 2 Mg at 2.12 Å
Volume 96.9 Å³ per formula unit, formation energy -15.73 eV per formula unit

MgCo2Fe4O8
Space group R-3m (No. 166), 45 atoms in the conventional cell
Cell: a = 5.867 Å, c = 15.716 Å
Mg ×3 at 0.0000 0.0000 0.0000; neighbours 6 O at 2.08 Å
Fe ×9 at 0.5000 0.0000 0.0000; neighbours 6 O at 1.96–2.09 Å
Fe ×3 at 0.6667 0.3333 0.8333; neighbours 6 O at 2.20 Å
Co ×6 at 0.0000 0.0000 0.8474; neighbours 4 O at 1.85–2.06 Å
O ×18 at 0.1660 0.3320 0.0775; neighbours 1 Co at 2.06 Å, 1 Mg at 2.08 Å, 3 Fe at 2.09–2.20 Å
O ×6 at 0.3333 0.6667 0.9372; neighbours 1 Co at 1.85 Å, 3 Fe at 1.96 Å
Volume 156.2 Å³ per formula unit, formation energy -23.44 eV per formula unit

MgCo5Fe3O16
Space group Cm (No. 8), 50 atoms in the conventional cell
Cell: a = 9.616 Å, b = 5.558 Å, c = 8.967 Å, β = 90.35 °
Mg ×2 at 0.4952 0.5000 0.9926; neighbours 4 O at 1.80–1.92 Å
Fe ×2 at 0.6688 0.5000 0.2311; neighbours 6 O at 1.84–1.95 Å
Fe ×4 at 0.0872 0.2596 0.6976; neighbours 6 O at 1.82–1.92 Å
Co ×4 at 0.9129 0.2561 0.2274; neighbours 6 O at 1.84–1.96 Å
Co ×2 at 0.8365 0.5000 0.4893; neighbours 6 O at 1.86–1.89 Å
Co ×2 at 0.3299 0.5000 0.6980; neighbours 6 O at 1.85–1.92 Å
Co ×2 at 0.1669 0.5000 0.9796; neighbours 6 O at 1.91–1.99 Å
O ×4 at 0.9203 0.2512 0.5952; neighbours 1 Fe at 1.85 Å, 2 Co at 1.86–1.89 Å
O ×2 at 0.9787 0.5000 0.3482; neighbours 3 Co at 1.84–1.87 Å
O ×2 at 0.8287 0.5000 0.1178; neighbours 1 Fe at 1.85 Å, 2 Co at 1.86 Å
O ×2 at 0.5005 0.5000 0.3264; neighbours 1 Fe at 1.84 Å, 2 Co at 1.87 Å
O ×2 at 0.5021 0.5000 0.7922; neighbours 1 Mg at 1.80 Å, 1 Co at 1.85 Å, 2 Fe at 1.87 Å
O ×4 at 0.7582 0.2797 0.3518; neighbours 1 Fe at 1.84 Å, 2 Co at 1.87–1.89 Å
O ×2 at 0.3316 0.5000 0.1076; neighbours 1 Mg at 1.89 Å, 3 Co at 1.94 Å
O ×2 at 0.6712 0.5000 0.5988; neighbours 1 Co at 1.87 Å, 2 Fe at 1.88 Å
O ×4 at 0.2386 0.2828 0.8329; neighbours 1 Fe at 1.89 Å, 2 Co at 1.92 Å
O ×2 at 0.1662 0.5000 0.5886; neighbours 2 Fe at 1.82 Å, 1 Co at 1.85 Å
O ×4 at 0.0832 0.2483 0.1083; neighbours 1 Mg at 1.92 Å, 1 Fe at 1.95 Å, 2 Co at 1.96–1.99 Å
O ×2 at 0.0209 0.5000 0.8342; neighbours 1 Co at 1.91 Å, 2 Fe at 1.92 Å
Volume 239.6 Å³ per formula unit, formation energy -30.57 eV per formula unit

MgCo2Fe4O8
Space group P-1 (No. 2), 15 atoms in the conventional cell
Cell: a = 5.858 Å, b = 5.879 Å, c = 5.959 Å, α = 94.81 °, β = 112.39 °, γ = 119.74 °
Mg ×1 at 0.5000 0.5000 0.5000; neighbours 6 O at 2.03–2.15 Å
Fe ×2 at 0.7624 0.6944 0.9829; neighbours 5 O at 1.89–2.46 Å
Fe ×1 at 0.0000 0.5000 0.5000; neighbours 6 O at 1.95–2.08 Å
Fe ×1 at 0.0000 0.0000 0.5000; neighbours 6 O at 1.99–2.05 Å
Co ×1 at 0.5000 0.0000 0.0000; neighbours 6 O at 1.99–2.40 Å
Co ×1 at 0.5000 0.0000 0.5000; neighbours 6 O at 1.97–2.22 Å
O ×2 at 0.0341 0.2438 0.2712; neighbours 3 Fe at 2.05–2.21 Å, 1 Mg at 2.08 Å, 1 Co at 2.40 Å
O ×2 at 0.5381 0.2571 0.2735; neighbours 2 Co at 1.99–2.10 Å, 2 Fe at 2.01–2.06 Å, 1 Mg at 2.03 Å
O ×2 at 0.9433 0.2431 0.6920; neighbours 3 Fe at 1.89–1.99 Å, 1 Co at 1.97 Å
O ×2 at 0.5461 0.7438 0.2493; neighbours 3 Fe at 2.05–2.46 Å, 1 Mg at 2.15 Å, 2 Co at 2.22–2.24 Å
Volume 154.9 Å³ per formula unit, formation energy -23.47 eV per formula unit